## RbXMo2O8, X = Nd, Sm, Eu, Gd, Tb, Dy, Ho, Er, Tm and Lu, space group C2/c (No. 15) (computed, ±0.03 eV per atom)

- RbNdMo2O8: a 10.717 Å, b 10.500 Å, c 7.767 Å, β 130.9 °, volume per formula unit 165.1 Å³, X–O distance 2.33 Å, formation energy -30.63 eV per formula unit
- RbSmMo2O8: a 10.658 Å, b 10.441 Å, c 7.723 Å, β 130.8 °, volume per formula unit 162.6 Å³, X–O distance 2.31 Å, formation energy -30.62 eV per formula unit
- RbEuMo2O8: a 10.651 Å, b 10.419 Å, c 7.722 Å, β 130.9 °, volume per formula unit 161.9 Å³, X–O distance 2.30 Å, formation energy -29.69 eV per formula unit
- RbGdMo2O8: a 10.619 Å, b 10.385 Å, c 7.699 Å, β 130.9 °, volume per formula unit 160.6 Å³, X–O distance 2.29 Å, formation energy -30.67 eV per formula unit
- RbTbMo2O8: a 10.593 Å, b 10.355 Å, c 7.673 Å, β 130.8 °, volume per formula unit 159.3 Å³, X–O distance 2.27 Å, formation energy -30.72 eV per formula unit
- RbDyMo2O8: a 10.589 Å, b 10.317 Å, c 7.654 Å, β 130.8 °, volume per formula unit 158.3 Å³, X–O distance 2.26 Å, formation energy -30.80 eV per formula unit
- RbHoMo2O8: a 10.570 Å, b 10.288 Å, c 7.643 Å, β 130.8 °, volume per formula unit 157.4 Å³, X–O distance 2.25 Å, formation energy -30.82 eV per formula unit
- RbErMo2O8: a 10.557 Å, b 10.260 Å, c 7.628 Å, β 130.7 °, volume per formula unit 156.5 Å³, X–O distance 2.24 Å, formation energy -30.86 eV per formula unit
- RbTmMo2O8: a 10.544 Å, b 10.239 Å, c 7.612 Å, β 130.7 °, volume per formula unit 155.7 Å³, X–O distance 2.23 Å, formation energy -30.79 eV per formula unit
- RbLuMo2O8: a 10.522 Å, b 10.202 Å, c 7.588 Å, β 130.8 °, volume per formula unit 154.3 Å³, X–O distance 2.21 Å, formation energy -30.68 eV per formula unit


## Crystal structure (±0.7 kcal/mol per atom)

RbMo3Se3
Space group P6_3/m (No. 176), 14 atoms in the conventional cell
Cell: a = 9.195 Å, c = 4.477 Å
Rb ×2 at 0.6667 0.3333 0.7500; neighbours 9 Se at 3.50–3.53 Å
Mo ×6 at 0.9719 0.1503 0.7500; neighbours 4 Se at 2.61–2.69 Å, 6 Mo at 2.65–2.71 Å
Se ×6 at 0.0568 0.7037 0.7500; neighbours 4 Mo at 2.61–2.69 Å, 3 Rb at 3.50–3.53 Å
Volume 163.9 Å³ per formula unit, formation energy -130 kcal/mol


## Polymorphs of Rb2MoS2O2 (±1.1 kcal/mol)

1) P2_1/c, 175.7 Å³ per formula unit, energy above the lowest 0.6 kcal/mol
   Rb: 2 O at 2.86–2.95 Å, 6 S at 3.33–3.72 Å
   Rb: 4 O at 2.86–3.20 Å, 5 S at 3.28–3.83 Å
   Mo: 2 O at 1.74 Å, 2 S at 2.22 Å
   S: 1 Mo at 2.22 Å, 5 Rb at 3.28–3.41 Å
   S: 1 Mo at 2.22 Å, 6 Rb at 3.45–3.83 Å
   O: 1 Mo at 1.74 Å, 3 Rb at 2.86–3.20 Å
   O: 1 Mo at 1.74 Å, 3 Rb at 2.86–3.12 Å
2) C2/c, 172.0 Å³ per formula unit, energy above the lowest 0.0 kcal/mol
   Rb: 3 O at 2.86–2.90 Å, 5 S at 3.38–3.58 Å
   Mo: 2 O at 1.75 Å, 2 S at 2.22 Å
   S: 1 Mo at 2.22 Å, 5 Rb at 3.38–3.58 Å
   O: 1 Mo at 1.75 Å, 3 Rb at 2.86–2.90 Å


## Polymorphs of Rb2MoO4 (±7 meV/atom)

A) Pnma, 139.2 Å³ per formula unit, relative energy 10 meV/atom
   Rb: 10 O at 2.73–3.49 Å
   Rb: 9 O at 2.84–3.49 Å
   Mo: 4 O at 1.76 Å
   O: 1 Mo at 1.76 Å, 4 Rb at 2.73–3.49 Å
   O: 1 Mo at 1.77 Å, 5 Rb at 2.93–3.22 Å
   O: 1 Mo at 1.77 Å, 5 Rb at 2.84–3.49 Å
B) C2/m, 138.0 Å³ per formula unit, relative energy 0 meV/atom
   Rb: 8 O at 2.81–3.25 Å
   Rb: 8 O at 2.83–3.24 Å
   Mo: 4 O at 1.77 Å
   O: 1 Mo at 1.77 Å, 4 Rb at 2.86–3.03 Å
   O: 1 Mo at 1.77 Å, 4 Rb at 2.83–3.25 Å
   O: 1 Mo at 1.77 Å, 4 Rb at 2.81–3.24 Å


## Polymorphs of Rb3Mo4P4O22 (±20 kJ/mol)

a) P1, 480.0 Å³ per formula unit, energy above the lowest 0.0 kJ/mol; a = 10.011 Å, b = 10.018 Å, c = 19.144 Å, α = 90.0 °, β = 90.2 °, γ = 90.0 °
   Rb: 10 to 13 O at 2.69–3.73 Å
   Mo: 6 O at 1.67–2.22 Å
   P: 4 O at 1.51–1.57 Å
   O: 1 to 2 Mo at 1.67–2.22 Å, 0 to 3 Rb at 2.69–3.73 Å, 0 to 1 P at 1.51–1.57 Å

b) C222_1, 480.3 Å³ per formula unit, energy above the lowest 2.2 kJ/mol; a = 14.134 Å, b = 14.196 Å, c = 19.150 Å
   Rb: 10 to 13 O at 2.70–3.68 Å
   Mo: 6 O at 1.67–2.22 Å
   P: 4 O at 1.51–1.56 Å
   O: 0 to 1 P at 1.51–1.56 Å, 1 to 2 Mo at 1.67–2.22 Å, 0 to 3 Rb at 2.70–3.68 Å


## Crystal structures (±0.07 eV per atom)

Rb2Mo15S19
Space group C2/c (No. 15), 144 atoms in the conventional cell
Cell: a = 16.132 Å, b = 10.600 Å, c = 18.084 Å, β = 109.87 °
Rb ×8 at 0.1110 0.7884 0.5439; neighbours 10 S at 3.27–4.17 Å
Mo ×8 at 0.8626 0.4149 0.1935; neighbours 5 S at 2.40–2.81 Å, 4 Mo at 2.74–2.89 Å
Mo ×8 at 0.2400 0.9932 0.7736; neighbours 5 S at 2.29–3.14 Å
Mo ×8 at 0.7956 0.8241 0.4261; neighbours 5 S at 2.47–2.62 Å, 5 Mo at 2.66–2.89 Å
Mo ×8 at 0.0850 0.8195 0.2558; neighbours 6 S at 2.38–2.49 Å, 2 Mo at 2.68–2.80 Å
Mo ×8 at 0.9445 0.8089 0.6776; neighbours 4 S at 2.31–2.46 Å, 3 Mo at 2.62–2.78 Å
Mo ×8 at 0.7778 0.8983 0.5666; neighbours 5 S at 2.46–2.58 Å, 4 Mo at 2.65–2.77 Å
Mo ×8 at 0.3622 0.1767 0.5515; neighbours 4 S at 2.38–2.54 Å, 6 Mo at 2.62–2.77 Å
Mo ×4 at 0.0000 0.4130 0.7500; neighbours 6 S at 2.35–2.59 Å, 4 Mo at 2.78–2.80 Å
S ×8 at 0.6261 0.1227 0.0721; neighbours 4 Mo at 2.38–3.14 Å, 1 Rb at 4.08 Å
S ×8 at 0.0315 0.7304 0.3553; neighbours 3 Mo at 2.35–2.44 Å, 1 Rb at 3.27 Å
S ×8 at 0.9208 0.1040 0.0457; neighbours 4 Mo at 2.46–2.53 Å, 2 Rb at 3.28–3.68 Å
S ×8 at 0.3099 0.2957 0.6964; neighbours 5 Mo at 2.31–2.62 Å
S ×8 at 0.8634 0.0668 0.8392; neighbours 3 Mo at 2.29–2.48 Å, 1 Rb at 3.57 Å
S ×8 at 0.7853 0.8855 0.1304; neighbours 3 Mo at 2.31–2.55 Å, 2 Rb at 3.28–4.17 Å
S ×8 at 0.5004 0.8955 0.3386; neighbours 5 Mo at 2.40–2.81 Å, 1 Rb at 3.76 Å
S ×8 at 0.1539 0.3787 0.7554; neighbours 4 Mo at 2.30–2.48 Å
S ×8 at 0.2868 0.9828 0.5652; neighbours 4 Mo at 2.44–2.58 Å, 2 Rb at 3.42–4.13 Å
S ×4 at 0.0000 0.9951 0.7500; neighbours 4 Mo at 2.37 Å
Volume 727.1 Å³ per formula unit, formation energy -21.73 eV per formula unit

Ca3Si2O7
Space group P2_1/c (No. 14), 48 atoms in the conventional cell
Cell: a = 7.841 Å, b = 8.867 Å, c = 10.539 Å, β = 119.55 °
Ca ×4 at 0.2839 0.5925 0.8406; neighbours 7 O at 2.28–2.60 Å
Ca ×4 at 0.2097 0.9251 0.6688; neighbours 7 O at 2.27–2.56 Å
Ca ×4 at 0.2895 0.4405 0.5090; neighbours 7 O at 2.27–2.93 Å
Si ×4 at 0.9846 0.2846 0.5899; neighbours 4 O at 1.60–1.67 Å
Si ×4 at 0.4329 0.2660 0.7964; neighbours 4 O at 1.61–1.68 Å
O ×4 at 0.9343 0.3369 0.4272; neighbours 1 Si at 1.63 Å, 4 Ca at 2.55–2.93 Å
O ×4 at 0.8441 0.3589 0.6430; neighbours 1 Si at 1.60 Å, 3 Ca at 2.27–2.60 Å
O ×4 at 0.9737 0.1038 0.5985; neighbours 1 Si at 1.61 Å, 3 Ca at 2.27–2.46 Å
O ×4 at 0.2107 0.3463 0.7028; neighbours 2 Si at 1.67 Å, 2 Ca at 2.53–2.55 Å
O ×4 at 0.5493 0.3981 0.9111; neighbours 1 Si at 1.61 Å, 3 Ca at 2.28–2.52 Å
O ×4 at 0.4214 0.3979 0.3570; neighbours 1 Si at 1.61 Å, 3 Ca at 2.33–2.46 Å
O ×4 at 0.5081 0.2392 0.1788; neighbours 1 Si at 1.61 Å, 3 Ca at 2.29–2.47 Å
Volume 159.3 Å³ per formula unit, formation energy -41.15 eV per formula unit

PmYTl2
Space group Fm-3m (No. 225), 16 atoms in the conventional cell
Cell: a = 7.557 Å
Pm ×4 at 0.0000 0.0000 0.0000; neighbours 8 Tl at 3.27 Å, 6 Y at 3.78 Å
Y ×4 at 0.5000 0.0000 0.0000; neighbours 8 Tl at 3.27 Å, 6 Pm at 3.78 Å
Tl ×8 at 0.7500 0.2500 0.2500; neighbours 4 Pm at 3.27 Å, 4 Y at 3.27 Å
Volume 107.9 Å³ per formula unit, formation energy -2.22 eV per formula unit
Same arrangement of atoms: LaTmTl2, PrDyZn2, Li2CdIn, LaYbAg2

PuCNO5
Space group P6_3/mmc (No. 194), 16 atoms in the conventional cell
Cell: a = 4.978 Å, c = 10.178 Å
Pu ×2 at 0.3333 0.6667 0.7500; neighbours 8 O at 1.74–2.49 Å
C ×2 at 0.6667 0.3333 0.7500; neighbours 3 O at 1.28 Å
N ×2 at 0.0000 0.0000 0.0000
O ×6 at 0.8148 0.1852 0.7500; neighbours 1 C at 1.28 Å, 2 Pu at 2.49 Å
O ×4 at 0.3333 0.6667 0.5793; neighbours 1 Pu at 1.74 Å
Volume 109.2 Å³ per formula unit, formation energy -10.63 eV per formula unit

Sm3Zn22
Space group I4_1/amd (No. 141), 100 atoms in the conventional cell, origin choice 2
Cell: a = 8.804 Å, c = 21.075 Å
Sm ×8 at 0.0000 0.2500 0.4967; neighbours 18 Zn at 3.06–3.63 Å, 2 Sm at 4.40 Å
Sm ×4 at 0.0000 0.7500 0.1250; neighbours 20 Zn at 3.10–3.43 Å
Zn ×32 at 0.2322 0.0084 0.1889; neighbours 9 Zn at 2.54–2.78 Å, 3 Sm at 3.25–3.40 Å
Zn ×16 at 0.7784 0.2500 0.3740; neighbours 9 Zn at 2.54–2.78 Å, 3 Sm at 3.21–3.63 Å
Zn ×16 at 0.3519 0.7500 0.1322; neighbours 10 Zn at 2.61–2.92 Å, 2 Sm at 3.10–3.14 Å
Zn ×16 at 0.3468 0.2500 0.4882; neighbours 10 Zn at 2.59–2.92 Å, 2 Sm at 3.06–3.18 Å
Zn ×8 at 0.2500 0.7500 0.2500; neighbours 10 Zn at 2.59–2.64 Å, 2 Sm at 3.43 Å
Volume 408.3 Å³ per formula unit, formation energy -7.06 eV per formula unit
Same arrangement of atoms: Pu3Zn22, Pr3Zn22, Nd3Zn22, La3Zn22

MnCdHgTe3
Space group Cm (No. 8), 12 atoms in the conventional cell
Cell: a = 15.030 Å, b = 4.552 Å, c = 6.398 Å, β = 115.16 °
Mn ×2 at 0.6667 0.0000 0.6641; neighbours 4 Te at 2.73 Å
Cd ×2 at 0.5006 0.5000 0.0011; neighbours 4 Te at 2.80 Å
Hg ×2 at 0.8328 0.5000 0.3334; neighbours 4 Te at 2.80 Å
Te ×2 at 0.5031 0.0000 0.7489; neighbours 1 Mn at 2.73 Å, 1 Hg at 2.80 Å, 2 Cd at 2.80 Å
Te ×2 at 0.8302 0.0000 0.0761; neighbours 1 Mn at 2.73 Å, 1 Cd at 2.80 Å, 2 Hg at 2.80 Å
Te ×2 at 0.6666 0.5000 0.4264; neighbours 2 Mn at 2.74 Å, 1 Hg at 2.80 Å, 1 Cd at 2.80 Å
Volume 198.1 Å³ per formula unit, formation energy -2.60 eV per formula unit

NpCo2Ge2
Space group I4/mmm (No. 139), 10 atoms in the conventional cell
Cell: a = 3.953 Å, c = 10.132 Å
Np ×2 at 0.5000 0.5000 0.5000; neighbours 10 Ge at 3.07–3.79 Å, 8 Co at 3.21 Å, 4 Np at 3.95 Å
Co ×4 at 0.0000 0.5000 0.2500; neighbours 4 Ge at 2.34 Å, 4 Co at 2.79 Å, 4 Np at 3.21 Å
Ge ×4 at 0.5000 0.5000 0.1264; neighbours 4 Co at 2.34 Å, 1 Ge at 2.56 Å, 5 Np at 3.07–3.79 Å
Volume 79.1 Å³ per formula unit, formation energy -2.56 eV per formula unit
Same arrangement of atoms: SmIr2Si2, GdNi2As2, EuRh2Si2, LaRu2As2

Be3V2Si3O12
Space group P2_1/c (No. 14), 80 atoms in the conventional cell
Cell: a = 7.904 Å, b = 7.407 Å, c = 15.653 Å, β = 119.97 °
Be ×4 at 0.6907 0.8533 0.7655; neighbours 4 O at 1.51–1.72 Å
Be ×4 at 0.3325 0.6521 0.4029; neighbours 4 O at 1.52–1.74 Å
Be ×4 at 0.0289 0.1471 0.4152; neighbours 4 O at 1.52–1.73 Å
V ×4 at 0.3342 0.4529 0.0906; neighbours 6 O at 1.96–2.19 Å
V ×4 at 0.6784 0.5599 0.4285; neighbours 6 O at 1.96–2.16 Å
Si ×4 at 0.6959 0.2333 0.7658; neighbours 4 O at 1.56–1.69 Å
Si ×4 at 0.0333 0.7331 0.9171; neighbours 4 O at 1.56–1.68 Å
Si ×4 at 0.3393 0.2362 0.9005; neighbours 4 O at 1.57–1.69 Å
O ×4 at 0.7884 0.1186 0.0368; neighbours 1 Si at 1.64 Å, 1 Be at 1.66 Å, 1 V at 1.98 Å
O ×4 at 0.7186 0.0443 0.8249; neighbours 1 Si at 1.64 Å, 1 Be at 1.65 Å, 1 V at 1.96 Å
O ×4 at 0.1475 0.5409 0.9578; neighbours 1 Be at 1.62 Å, 1 Si at 1.63 Å, 1 V at 1.96 Å
O ×4 at 0.4176 0.0386 0.8886; neighbours 1 Be at 1.63 Å, 1 Si at 1.64 Å, 1 V at 1.97 Å
O ×4 at 0.4337 0.1203 0.3551; neighbours 1 Be at 1.65 Å, 1 Si at 1.65 Å, 1 V at 2.02 Å
O ×4 at 0.5555 0.7602 0.4759; neighbours 1 Si at 1.69 Å, 1 Be at 1.74 Å, 2 V at 2.10–2.19 Å
O ×4 at 0.2126 0.6144 0.1456; neighbours 1 Si at 1.65 Å, 1 Be at 1.67 Å, 1 V at 1.98 Å
O ×4 at 0.2288 0.7345 0.8094; neighbours 1 Be at 1.52 Å, 1 Si at 1.56 Å
O ×4 at 0.8775 0.7448 0.8050; neighbours 1 Be at 1.51 Å, 1 Si at 1.56 Å
O ×4 at 0.1160 0.2391 0.8662; neighbours 1 Be at 1.52 Å, 1 Si at 1.57 Å
O ×4 at 0.5490 0.7522 0.8066; neighbours 1 Si at 1.69 Å, 1 Be at 1.72 Å, 2 V at 2.07–2.16 Å
O ×4 at 0.8984 0.7495 0.9724; neighbours 1 Si at 1.68 Å, 1 Be at 1.73 Å, 2 V at 2.07–2.19 Å
Volume 198.5 Å³ per formula unit, formation energy -57.38 eV per formula unit